Crystal structures (computed, machine-learned potential, ±0.05 eV/atom)

### PdAgCd2
Space group Cm (No. 8), 8 atoms in the conventional cell
Cell: a = 10.227 Å, b = 3.060 Å, c = 4.763 Å, β = 111.37 °
Cd ×2 at 0.7455 0.5000 0.6947; neighbours 4 Pd at 2.81–2.86 Å, 3 Ag at 2.86 Å, 6 Cd at 3.04–3.46 Å
Cd ×2 at 0.0093 0.0000 0.0630; neighbours 3 Pd at 2.79–2.91 Å, 4 Ag at 2.83 Å, 6 Cd at 3.04–3.46 Å
Ag ×2 at 0.9926 0.5000 0.5483; neighbours 7 Cd at 2.83–2.86 Å, 3 Pd at 2.86–3.25 Å, 2 Ag at 3.06 Å
Pd ×2 at 0.7524 0.0000 0.1941; neighbours 7 Cd at 2.79–2.91 Å, 3 Ag at 2.86–3.25 Å, 2 Pd at 3.06 Å
Volume 69.4 Å³ per formula unit, formation energy -0.263 eV/atom

### PmAg2Cd
Space group Fm-3m (No. 225), 16 atoms in the conventional cell
Cell: a = 6.994 Å
Pm ×4 at 0.5000 0.5000 0.5000; neighbours 8 Ag at 3.03 Å, 6 Cd at 3.50 Å, 12 Pm at 4.95 Å
Cd ×4 at 0.0000 0.0000 0.0000; neighbours 8 Ag at 3.03 Å, 6 Pm at 3.50 Å
Ag ×8 at 0.7500 0.7500 0.7500; neighbours 4 Pm at 3.03 Å, 4 Cd at 3.03 Å, 6 Ag at 3.50 Å
Volume 85.5 Å³ per formula unit, formation energy -0.271 eV/atom

* * *

Crystal structures (±0.05 eV per atom)

### Pr2AgCd
Space group Fm-3m (No. 225), 16 atoms in the conventional cell
Cell: a = 7.537 Å
Pr ×8 at 0.2500 0.2500 0.2500; neighbours 4 Ag at 3.26 Å, 4 Cd at 3.26 Å, 6 Pr at 3.77 Å
Cd ×4 at 0.5000 0.5000 0.5000; neighbours 8 Pr at 3.26 Å
Ag ×4 at 0.0000 0.0000 0.0000; neighbours 8 Pr at 3.26 Å
Volume 107.0 Å³ per formula unit, formation energy -1.08 eV per formula unit

### PtAgCd2
Space group I4/mmm (No. 139), 8 atoms in the conventional cell
Cell: a = 4.523 Å, c = 6.756 Å
Cd ×4 at 0.5000 0.0000 0.2500; neighbours 4 Pt at 2.82 Å, 4 Ag at 2.82 Å, 6 Cd at 3.20–3.38 Å
Ag ×2 at 0.5000 0.5000 0.5000; neighbours 8 Cd at 2.82 Å, 6 Pt at 3.20–3.38 Å
Pt ×2 at 0.5000 0.5000 0.0000; neighbours 8 Cd at 2.82 Å, 6 Ag at 3.20–3.38 Å
Volume 69.1 Å³ per formula unit, formation energy -0.99 eV per formula unit

### PtAgCd2
Space group Fm-3m (No. 225), 16 atoms in the conventional cell
Cell: a = 6.514 Å
Cd ×8 at 0.7500 0.7500 0.7500; neighbours 4 Ag at 2.82 Å, 4 Pt at 2.82 Å, 6 Cd at 3.26 Å
Ag ×4 at 0.5000 0.5000 0.5000; neighbours 8 Cd at 2.82 Å, 6 Pt at 3.26 Å
Pt ×4 at 0.5000 0.0000 0.5000; neighbours 8 Cd at 2.82 Å, 6 Ag at 3.26 Å
Volume 69.1 Å³ per formula unit, formation energy -0.99 eV per formula unit

### AgCdSb
Space group F-43m (No. 216), 12 atoms in the conventional cell
Cell: a = 6.533 Å
Cd ×4 at 0.0000 0.5000 0.0000; neighbours 4 Ag at 2.83 Å, 6 Sb at 3.27 Å
Ag ×4 at 0.2500 0.2500 0.7500; neighbours 4 Sb at 2.83 Å, 4 Cd at 2.83 Å
Sb ×4 at 0.0000 0.5000 0.5000; neighbours 4 Ag at 2.83 Å, 6 Cd at 3.27 Å
Volume 69.7 Å³ per formula unit, formation energy 0.02 eV per formula unit

### Ag2CdSnSe4
Space group Pm (No. 6), 8 atoms in the conventional cell
Cell: a = 6.989 Å, b = 4.151 Å, c = 7.548 Å, β = 90.58 °
Cd ×1 at 0.1007 0.5000 0.8258; neighbours 4 Se at 2.55–2.71 Å
Ag ×1 at 0.1331 0.0000 0.3259; neighbours 4 Se at 2.57–2.65 Å
Ag ×1 at 0.6528 0.0000 0.6988; neighbours 4 Se at 2.55–2.88 Å
Sn ×1 at 0.6320 0.5000 0.1552; neighbours 4 Se at 2.50–2.64 Å
Se ×1 at 0.5118 0.0000 0.3385; neighbours 2 Sn at 2.64 Å, 2 Ag at 2.65–2.88 Å
Se ×1 at 0.4876 0.5000 0.8515; neighbours 1 Sn at 2.50 Å, 2 Ag at 2.64 Å, 1 Cd at 2.71 Å
Se ×1 at 0.0129 0.0000 0.6468; neighbours 2 Cd at 2.55 Å, 2 Ag at 2.55–2.57 Å
Se ×1 at 0.9896 0.5000 0.1575; neighbours 1 Sn at 2.50 Å, 2 Ag at 2.63 Å, 1 Cd at 2.63 Å
Volume 218.9 Å³ per formula unit, formation energy -2.85 eV per formula unit

### SmAg2Cd
Space group Fm-3m (No. 225), 16 atoms in the conventional cell
Cell: a = 6.979 Å
Sm ×4 at 0.0000 0.0000 0.5000; neighbours 8 Ag at 3.02 Å, 6 Cd at 3.49 Å, 12 Sm at 4.94 Å
Cd ×4 at 0.0000 0.5000 0.5000; neighbours 8 Ag at 3.02 Å, 6 Sm at 3.49 Å
Ag ×8 at 0.7500 0.7500 0.2500; neighbours 4 Sm at 3.02 Å, 4 Cd at 3.02 Å, 6 Ag at 3.49 Å
Volume 85.0 Å³ per formula unit, formation energy -1.08 eV per formula unit